## Crystal structures (computed, from a machine-learned potential, ±0.07 eV per atom)

Re3B
Space group Cmcm (No. 63), 16 atoms in the conventional cell
Cell: a = 2.887 Å, b = 9.339 Å, c = 7.276 Å
Re ×8 at 0.5000 0.3668 0.9353; neighbours 3 B at 2.24–2.55 Å, 11 Re at 2.66–3.04 Å
Re ×4 at 0.0000 0.4246 0.2500; neighbours 2 B at 2.21 Å, 12 Re at 2.76–3.04 Å
B ×4 at 0.0000 0.2543 0.7500; neighbours 8 Re at 2.21–2.55 Å
Volume 49.0 Å³ per formula unit, formation energy -0.75 eV per formula unit

Sm2Re3B6
Space group C2/c (No. 15), 44 atoms in the conventional cell
Cell: a = 6.744 Å, b = 10.514 Å, c = 7.478 Å, β = 90.98 °
Sm ×8 at 0.7689 0.6738 0.3249; neighbours 10 B at 2.69–3.14 Å, 9 Re at 3.08–4.13 Å, 3 Sm at 3.08–3.78 Å
Re ×8 at 0.3976 0.4082 0.0879; neighbours 6 B at 2.12–2.30 Å, 3 Re at 2.73–2.96 Å, 6 Sm at 3.08–4.13 Å
Re ×4 at 0.0000 0.4133 0.2500; neighbours 8 B at 2.23–2.35 Å, 2 Re at 2.96 Å, 6 Sm at 3.15–3.63 Å
B ×8 at 0.7004 0.4540 0.1318; neighbours 1 B at 1.81 Å, 4 Re at 2.12–2.28 Å, 3 Sm at 2.71–2.97 Å
B ×8 at 0.8758 0.2857 0.4804; neighbours 2 B at 1.81–1.88 Å, 3 Re at 2.20–2.35 Å, 4 Sm at 2.72–3.14 Å
B ×8 at 0.8979 0.4524 0.5356; neighbours 3 B at 1.79–1.81 Å, 3 Re at 2.23–2.29 Å, 3 Sm at 2.69–2.93 Å
Volume 132.6 Å³ per formula unit, formation energy -5.63 eV per formula unit

Tb2ReB6
Space group Pbam (No. 55), 36 atoms in the conventional cell
Cell: a = 9.160 Å, b = 11.517 Å, c = 3.667 Å
Tb ×4 at 0.3234 0.4138 0.0000; neighbours 14 B at 2.74–2.81 Å, 3 Re at 3.08–3.19 Å, 6 Tb at 3.46–3.80 Å
Tb ×4 at 0.9430 0.3709 0.0000; neighbours 12 B at 2.60–2.62 Å, 2 Re at 2.84 Å, 8 Tb at 3.15–4.84 Å
Re ×4 at 0.6385 0.3205 0.0000; neighbours 10 B at 2.35–2.40 Å, 5 Tb at 2.84–3.19 Å, 2 Re at 3.67 Å
B ×4 at 0.5534 0.4329 0.5000; neighbours 3 B at 1.79–1.83 Å, 2 Re at 2.38 Å, 4 Tb at 2.78–2.80 Å
B ×4 at 0.7486 0.4185 0.5000; neighbours 3 B at 1.80–1.86 Å, 2 Re at 2.38 Å, 4 Tb at 2.61–2.74 Å
B ×4 at 0.7917 0.2655 0.5000; neighbours 3 B at 1.74–1.85 Å, 2 Re at 2.39 Å, 4 Tb at 2.60–2.78 Å
B ×4 at 0.6308 0.1858 0.5000; neighbours 3 B at 1.74–1.83 Å, 2 Re at 2.40 Å, 4 Tb at 2.60–2.79 Å
B ×4 at 0.9825 0.2121 0.5000; neighbours 3 B at 1.79–1.85 Å, 2 Re at 2.35 Å, 4 Tb at 2.62–2.75 Å
B ×4 at 0.6019 0.0284 0.5000; neighbours 3 B at 1.83–1.98 Å, 6 Tb at 2.61–2.81 Å
Volume 96.7 Å³ per formula unit, formation energy -5.93 eV per formula unit

ThReB4
Space group Cmmm (No. 65), 24 atoms in the conventional cell
Cell: a = 7.451 Å, b = 9.551 Å, c = 3.713 Å
Th ×4 at 0.0000 0.1993 0.0000; neighbours 14 B at 2.74–2.84 Å, 4 Re at 3.04–3.17 Å, 5 Th at 3.71–3.85 Å
Re ×4 at 0.6815 0.0000 0.0000; neighbours 10 B at 2.34–2.45 Å, 3 Re at 2.70–3.71 Å, 4 Th at 3.04–3.17 Å
B ×8 at 0.7196 0.8445 0.5000; neighbours 3 B at 1.75–1.87 Å, 2 Re at 2.39 Å, 4 Th at 2.83 Å
B ×4 at 0.8716 0.0000 0.5000; neighbours 3 B at 1.87–1.91 Å, 2 Re at 2.34 Å, 4 Th at 2.83 Å
B ×4 at 0.0000 0.4107 0.5000; neighbours 3 B at 1.71–1.75 Å, 4 Re at 2.45 Å, 2 Th at 2.74 Å
Volume 66.1 Å³ per formula unit, formation energy -3.44 eV per formula unit

Ti2ReB2
Space group P4/mbm (No. 127), 10 atoms in the conventional cell
Cell: a = 5.916 Å, c = 3.168 Å
Ti ×4 at 0.3200 0.1800 0.5000; neighbours 6 B at 2.37 Å, 4 Re at 2.69 Å, 7 Ti at 3.01–3.17 Å
Re ×2 at 0.0000 0.0000 0.0000; neighbours 4 B at 2.40 Å, 8 Ti at 2.69 Å, 2 Re at 3.17 Å
B ×4 at 0.6092 0.1092 0.0000; neighbours 1 B at 1.83 Å, 6 Ti at 2.37 Å, 2 Re at 2.40 Å
Volume 55.4 Å³ per formula unit, formation energy -4.10 eV per formula unit
Same arrangement of atoms: Mo2MnB2, W2FeB2

Tm3ReB7
Space group Cmcm (No. 63), 44 atoms in the conventional cell
Cell: a = 3.473 Å, b = 15.481 Å, c = 9.221 Å
Tm ×8 at 0.5000 0.1059 0.0591; neighbours 11 B at 2.59–2.70 Å, 2 Re at 2.97–3.02 Å, 7 Tm at 3.40–3.56 Å
Tm ×4 at 0.0000 0.2565 0.2500; neighbours 11 B at 2.61–3.24 Å, 1 Re at 2.96 Å, 8 Tm at 3.40–3.56 Å
Re ×4 at 0.0000 0.4477 0.2500; neighbours 10 B at 2.31 Å, 5 Tm at 2.96–3.02 Å, 2 Re at 3.47 Å
B ×4 at 0.0000 0.0473 0.2500; neighbours 2 B at 1.77 Å, 2 Re at 2.32 Å, 5 Tm at 2.63–3.24 Å
B ×8 at 0.5000 0.2726 0.0338; neighbours 3 B at 1.82–1.97 Å, 6 Tm at 2.59–2.70 Å
B ×8 at 0.5000 0.3678 0.3500; neighbours 3 B at 1.82–1.84 Å, 2 Re at 2.32 Å, 4 Tm at 2.61 Å
B ×8 at 0.5000 0.4808 0.4059; neighbours 3 B at 1.77–1.83 Å, 2 Re at 2.31 Å, 4 Tm at 2.61 Å
Volume 124.0 Å³ per formula unit, formation energy -7.84 eV per formula unit

Tm2ReB6
Space group Pbam (No. 55), 36 atoms in the conventional cell
Cell: a = 9.080 Å, b = 11.406 Å, c = 3.610 Å
Tm ×4 at 0.8227 0.4137 0.0000; neighbours 14 B at 2.70–2.79 Å, 3 Re at 3.05–3.15 Å, 6 Tm at 3.42–3.77 Å
Tm ×4 at 0.4429 0.3707 0.0000; neighbours 12 B at 2.56–2.58 Å, 2 Re at 2.81 Å, 6 Tm at 3.13–3.61 Å
Re ×4 at 0.1385 0.3207 0.0000; neighbours 10 B at 2.33–2.38 Å, 5 Tm at 2.81–3.15 Å, 2 Re at 3.61 Å
B ×4 at 0.0531 0.4337 0.5000; neighbours 3 B at 1.79 Å, 2 Re at 2.35 Å, 4 Tm at 2.75–2.77 Å
B ×4 at 0.2501 0.4195 0.5000; neighbours 3 B at 1.80–1.84 Å, 2 Re at 2.36 Å, 4 Tm at 2.58–2.70 Å
B ×4 at 0.2926 0.2648 0.5000; neighbours 3 B at 1.73–1.81 Å, 2 Re at 2.37 Å, 4 Tm at 2.57–2.73 Å
B ×4 at 0.1304 0.1848 0.5000; neighbours 3 B at 1.73–1.81 Å, 2 Re at 2.38 Å, 4 Tm at 2.56–2.75 Å
B ×4 at 0.4810 0.2119 0.5000; neighbours 3 B at 1.79–1.81 Å, 2 Re at 2.33 Å, 4 Tm at 2.58–2.72 Å
B ×4 at 0.0999 0.0278 0.5000; neighbours 3 B at 1.81–1.92 Å, 6 Tm at 2.57–2.79 Å
Volume 93.5 Å³ per formula unit, formation energy -6.44 eV per formula unit

UReB3
Space group P6_3/mmc (No. 194), 10 atoms in the conventional cell
Cell: a = 5.072 Å, c = 5.079 Å
U ×2 at 0.3333 0.6667 0.2500; neighbours 12 B at 2.58–2.73 Å, 6 Re at 3.19 Å, 6 U at 3.88 Å
Re ×2 at 0.0000 0.0000 0.0000; neighbours 6 B at 2.31 Å, 2 Re at 2.54 Å, 6 U at 3.19 Å
B ×6 at 0.4392 0.2196 0.2500; neighbours 2 B at 1.73 Å, 2 Re at 2.31 Å, 4 U at 2.58–2.73 Å
Volume 56.6 Å³ per formula unit, formation energy -2.93 eV per formula unit